Crystal structures (calculated, from a machine-learned potential, ±3 kJ/mol per atom)

### Na2Li3GaO4
Space group Pnnm (No. 58), 40 atoms in the conventional cell
Cell: a = 7.875 Å, b = 8.189 Å, c = 6.476 Å
Na ×4 at 0.7584 0.2523 0.5000; neighbours 6 O at 2.41–2.68 Å
Na ×4 at 0.0000 0.5000 0.2399; neighbours 6 O at 2.39–2.54 Å
Li ×8 at 0.9845 0.8520 0.2563; neighbours 4 O at 1.93–2.03 Å
Li ×4 at 0.7653 0.9173 0.5000; neighbours 4 O at 1.86–2.08 Å
Ga ×4 at 0.2749 0.3755 0.5000; neighbours 4 O at 1.84–1.87 Å
O ×4 at 0.0635 0.2753 0.5000; neighbours 1 Ga at 1.86 Å, 3 Li at 1.93–2.08 Å, 3 Na at 2.41–2.54 Å
O ×8 at 0.3029 0.4895 0.2580; neighbours 1 Ga at 1.84 Å, 3 Li at 1.86–2.02 Å, 3 Na at 2.39–2.68 Å
O ×4 at 0.4514 0.2224 0.5000; neighbours 1 Ga at 1.87 Å, 3 Li at 2.03–2.05 Å, 3 Na at 2.42 Å
Volume 104.4 Å³ per formula unit, formation energy -2005 kJ/mol

### Gd4B4O11F2
Space group C2/c (No. 15), 84 atoms in the conventional cell
Cell: a = 13.533 Å, b = 4.607 Å, c = 13.677 Å, β = 91.17 °
Gd ×8 at 0.0587 0.5209 0.3702; neighbours 9 O at 2.35–2.73 Å, 1 F at 2.43 Å
Gd ×8 at 0.2797 0.0183 0.3707; neighbours 6 O at 2.29–2.43 Å, 3 F at 2.49–2.82 Å
B ×8 at 0.4069 0.4771 0.2862; neighbours 4 O at 1.41–1.56 Å
B ×8 at 0.0954 0.9537 0.5245; neighbours 3 O at 1.36–1.39 Å
O ×8 at 0.4123 0.3671 0.3943; neighbours 2 B at 1.39–1.56 Å, 2 Gd at 2.43–2.57 Å
O ×8 at 0.1744 0.8149 0.2572; neighbours 1 B at 1.45 Å, 3 Gd at 2.29–2.60 Å
O ×8 at 0.0795 0.6631 0.5350; neighbours 1 B at 1.36 Å, 3 Gd at 2.36–2.45 Å
O ×4 at 0.5000 0.3461 0.2500; neighbours 2 B at 1.49 Å, 2 Gd at 2.35 Å
O ×8 at 0.1140 0.0591 0.4336; neighbours 1 B at 1.36 Å, 3 Gd at 2.41–2.73 Å
O ×8 at 0.4015 0.7818 0.2759; neighbours 1 B at 1.41 Å, 3 Gd at 2.35–2.70 Å
F ×8 at 0.2309 0.5241 0.4243; neighbours 4 Gd at 2.43–2.82 Å
Volume 213.1 Å³ per formula unit, formation energy -7060 kJ/mol

### Tl2Cr3O12
Space group Pbcn (No. 60), 68 atoms in the conventional cell
Cell: a = 12.843 Å, b = 8.677 Å, c = 8.670 Å
Tl ×8 at 0.5912 0.7479 0.1042; neighbours 6 O at 2.16–2.28 Å
Cr ×4 at 0.5000 0.1142 0.2500; neighbours 4 O at 1.64–1.67 Å
Cr ×8 at 0.8318 0.1204 0.4736; neighbours 4 O at 1.58–1.76 Å
O ×8 at 0.9271 0.5066 0.1385; neighbours 1 Cr at 1.64 Å, 1 Tl at 2.28 Å
O ×8 at 0.0976 0.0091 0.9132; neighbours 1 Cr at 1.65 Å, 1 Tl at 2.24 Å
O ×8 at 0.0755 0.7277 0.1429; neighbours 1 Cr at 1.67 Å, 1 Tl at 2.16 Å
O ×8 at 0.4169 0.7287 0.1427; neighbours 1 Cr at 1.76 Å, 2 Tl at 2.20–2.27 Å
O ×8 at 0.2404 0.0189 0.1326; neighbours 1 Cr at 1.58 Å
O ×8 at 0.2602 0.7366 0.9166; neighbours 1 Cr at 1.66 Å, 1 Tl at 2.18 Å
Volume 241.5 Å³ per formula unit, formation energy -2211 kJ/mol

### KB3O5
Space group P2_1/c (No. 14), 108 atoms in the conventional cell
Cell: a = 9.226 Å, b = 6.623 Å, c = 21.000 Å, β = 94.50 °
K ×4 at 0.2686 0.3051 0.9629; neighbours 10 O at 2.78–3.38 Å
K ×4 at 0.9016 0.6872 0.8827; neighbours 10 O at 2.71–3.43 Å
K ×4 at 0.4332 0.5475 0.7382; neighbours 7 O at 2.61–3.23 Å
B ×4 at 0.8333 0.2489 0.4641; neighbours 4 O at 1.46–1.49 Å
B ×4 at 0.2988 0.9270 0.8326; neighbours 3 O at 1.35–1.39 Å
B ×4 at 0.9155 0.4815 0.2794; neighbours 3 O at 1.34–1.40 Å
B ×4 at 0.0125 0.7834 0.1276; neighbours 3 O at 1.35–1.39 Å
B ×4 at 0.3510 0.9968 0.0788; neighbours 3 O at 1.35–1.39 Å
B ×4 at 0.4835 0.7982 0.3880; neighbours 4 O at 1.46 Å
B ×4 at 0.3944 0.8573 0.5999; neighbours 3 O at 1.35–1.40 Å
B ×4 at 0.1473 0.2950 0.2836; neighbours 4 O at 1.46–1.48 Å
B ×4 at 0.2412 0.7602 0.9285; neighbours 3 O at 1.35–1.39 Å
O ×4 at 0.5622 0.1552 0.8928; neighbours 2 B at 1.39 Å, 2 K at 2.85–3.33 Å
O ×4 at 0.0320 0.4194 0.2502; neighbours 2 B at 1.34–1.48 Å, 1 K at 2.99 Å
O ×4 at 0.4827 0.9952 0.6310; neighbours 2 B at 1.36–1.47 Å, 2 K at 2.82–3.38 Å
O ×4 at 0.8914 0.7789 0.6544; neighbours 2 B at 1.35–1.46 Å, 2 K at 2.78–3.43 Å
O ×4 at 0.9689 0.2717 0.9333; neighbours 2 B at 1.35–1.46 Å, 2 K at 2.79–3.00 Å
O ×4 at 0.8830 0.1008 0.8379; neighbours 2 B at 1.39 Å, 2 K at 2.90–3.23 Å
O ×4 at 0.8204 0.8723 0.7581; neighbours 2 B at 1.36–1.46 Å, 2 K at 2.62–2.93 Å
O ×4 at 0.2800 0.0805 0.7908; neighbours 2 B at 1.35–1.47 Å, 1 K at 2.77 Å
O ×4 at 0.6208 0.3095 0.0627; neighbours 2 B at 1.35–1.47 Å, 1 K at 2.82 Å
O ×4 at 0.3847 0.3051 0.5864; neighbours 2 B at 1.36–1.46 Å, 2 K at 2.82–2.88 Å
O ×4 at 0.8011 0.1151 0.1229; neighbours 2 B at 1.39 Å, 2 K at 3.05–3.35 Å
O ×4 at 0.2693 0.9037 0.5652; neighbours 2 B at 1.35–1.49 Å, 2 K at 2.73–2.89 Å
O ×4 at 0.5809 0.1927 0.1690; neighbours 2 B at 1.37–1.47 Å, 2 K at 2.61 Å
O ×4 at 0.1369 0.7078 0.9678; neighbours 2 B at 1.36–1.46 Å, 2 K at 2.71–2.94 Å
O ×4 at 0.7719 0.0465 0.9582; neighbours 2 B at 1.35–1.47 Å, 2 K at 2.90–3.15 Å
Volume 106.6 Å³ per formula unit, formation energy -2353 kJ/mol